## Relaxed crystal structure (calculated, from a machine-learned potential, ±0.05 eV/atom)

LiPdSi3
Space group I4mm (No. 107), 10 atoms in the conventional cell
Cell: a = 3.379 Å, c = 12.331 Å
Li ×2; neighbours 6 Si at 2.34–2.76 Å, 4 Pd at 2.78 Å
Si ×2; neighbours 5 Si at 2.39–2.58 Å, 4 Li at 2.76 Å, 1 Pd at 2.80 Å
Si ×2; neighbours 1 Li at 2.34 Å, 1 Pd at 2.40 Å, 4 Si at 2.58 Å
Si ×2; neighbours 1 Si at 2.39 Å, 1 Li at 2.39 Å, 4 Pd at 2.58 Å
Pd ×2; neighbours 6 Si at 2.40–2.80 Å, 4 Li at 2.78 Å, 4 Pd at 3.38 Å
Volume 70.4 Å³ per formula unit, formation energy -0.073 eV/atom

* * *

## Relaxed crystal structures (±0.05 eV per atom)

Ti2VRh
Space group P2/m (No. 10), 4 atoms in the conventional cell
Cell: a = 2.798 Å, b = 4.196 Å, c = 5.150 Å, β = 100.70 °
Ti ×2 at 0.2411 0.5000 0.2494; neighbours 4 Rh at 2.62–3.09 Å, 4 V at 2.63–3.06 Å, 6 Ti at 2.67–3.17 Å
V ×1 at 0.5000 0.0000 0.0000; neighbours 8 Ti at 2.63–3.06 Å, 4 Rh at 2.69–3.15 Å, 2 V at 2.80 Å
Rh ×1 at 0.0000 0.0000 0.5000; neighbours 8 Ti at 2.62–3.09 Å, 4 V at 2.69–3.15 Å, 2 Rh at 2.80 Å
Volume 59.4 Å³ per formula unit, formation energy −1.11 eV per formula unit

MnH30C8N26O18
Space group P-1 (No. 2), 166 atoms in the conventional cell
Cell: a = 9.401 Å, b = 12.603 Å, c = 14.389 Å, α = 105.14 °, β = 104.25 °, γ = 105.46 °
Mn: neighbours 6 N at 1.92–1.95 Å
H: neighbours 1 N at 1.01–1.03 Å
C: neighbours 3 N at 1.30–1.37 Å
N: neighbours 0 to 2 H at 1.01–1.03 Å, 0 to 2 C at 1.30–1.37 Å, 0 to 1 Mn at 1.92–1.95 Å, 0 to 3 O at 1.24–1.28 Å
O: neighbours 1 N at 1.24–1.28 Å
Volume 746.0 Å³ per formula unit, formation energy −26.10 eV per formula unit